Crystal structures (computed, from a machine-learned potential, ±0.03 eV/atom)

Li2CoMnO4
Space group P-1 (No. 2), 16 atoms in the conventional cell
Cell: a = 4.911 Å, b = 4.978 Å, c = 5.815 Å, α = 103.42 °, β = 92.47 °, γ = 100.40 °
Li ×1 at 0.5000 0.5000 0.0000; neighbours 6 O at 2.07–2.10 Å
Li ×1 at 0.5000 0.5000 0.5000; neighbours 6 O at 2.05–2.30 Å
Li ×2 at 0.0190 0.4886 0.2263; neighbours 5 O at 1.95–2.12 Å
Mn ×2 at 0.7493 0.9943 0.3683; neighbours 6 O at 1.91–2.21 Å
Co ×2 at 0.7488 0.0043 0.8800; neighbours 6 O at 1.89–1.97 Å
O ×2 at 0.6122 0.2386 0.6956; neighbours 2 Mn at 1.91–2.21 Å, 1 Co at 1.94 Å, 3 Li at 2.02–2.10 Å
O ×2 at 0.6258 0.2140 0.1678; neighbours 1 Mn at 1.92 Å, 2 Co at 1.93 Å, 3 Li at 2.07–2.30 Å
O ×2 at 0.1101 0.2309 0.9463; neighbours 2 Co at 1.89–1.91 Å, 3 Li at 1.95–2.09 Å, 1 Mn at 2.13 Å
O ×2 at 0.1298 0.2113 0.4134; neighbours 2 Mn at 1.94 Å, 1 Co at 1.97 Å, 2 Li at 2.07 Å
Volume 67.7 Å³ per formula unit, formation energy -1.952 eV/atom

---

Li6CoMn3O10
Space group Cm (No. 8), 40 atoms in the conventional cell
Cell: a = 5.135 Å, b = 2.797 Å, c = 24.321 Å, β = 91.33 °
Li ×2 at 0.1962 0.5000 0.1042; neighbours 6 O at 2.07–2.15 Å
Li ×2 at 0.1152 0.0000 0.3045; neighbours 6 O at 2.05–2.21 Å
Li ×2 at 0.4963 0.0000 0.4933; neighbours 6 O at 2.07–2.24 Å
Li ×2 at 0.4324 0.5000 0.7001; neighbours 6 O at 1.98–2.43 Å
Li ×2 at 0.2632 0.0000 0.8980; neighbours 6 O at 1.99–2.39 Å
Li ×2 at 0.0983 0.5000 0.7990; neighbours 6 O at 2.11–2.15 Å
Mn ×2 at 0.4874 0.5000 0.0055; neighbours 6 O at 1.90–2.20 Å, 2 Mn at 2.80 Å
Mn ×2 at 0.2015 0.0000 0.5923; neighbours 6 O at 1.90–2.19 Å, 2 Mn at 2.80 Å
Mn ×2 at 0.4079 0.0000 0.2047; neighbours 6 O at 1.92–2.21 Å, 2 Mn at 2.80 Å
Co ×2 at 0.3042 0.5000 0.3984; neighbours 6 O at 1.92–1.96 Å
O ×2 at 0.3578 0.0000 0.0524; neighbours 3 Mn at 1.93–2.20 Å, 3 Li at 2.07–2.12 Å
O ×2 at 0.2827 0.5000 0.2512; neighbours 3 Mn at 1.92–2.21 Å, 3 Li at 2.10 Å
O ×2 at 0.1384 0.0000 0.4391; neighbours 3 Co at 1.92–1.96 Å, 3 Li at 2.07–2.24 Å
O ×2 at 0.0634 0.5000 0.6358; neighbours 3 Mn at 1.90–2.12 Å, 3 Li at 2.21–2.43 Å
O ×2 at 0.4350 0.5000 0.8531; neighbours 6 Li at 1.99–2.15 Å
O ×2 at 0.0336 0.0000 0.1584; neighbours 3 Mn at 1.92–2.20 Å, 3 Li at 2.11–2.15 Å
O ×2 at 0.4699 0.0000 0.3576; neighbours 3 Co at 1.93–1.96 Å, 3 Li at 2.05–2.21 Å
O ×2 at 0.3316 0.5000 0.5456; neighbours 3 Mn at 1.93–2.19 Å, 3 Li at 2.08–2.12 Å
O ×2 at 0.2604 0.0000 0.7449; neighbours 6 Li at 1.98–2.15 Å
O ×2 at 0.1248 0.5000 0.9619; neighbours 3 Mn at 1.90–2.12 Å, 3 Li at 2.22–2.39 Å
Volume 174.6 Å³ per formula unit, formation energy -1.882 eV/atom

Li9Co5Mn2O16
Space group Cm (No. 8), 64 atoms in the conventional cell
Cell: a = 20.161 Å, b = 2.813 Å, c = 9.567 Å, β = 107.43 °
Li ×2 at 0.0624 0.0000 0.3298; neighbours 6 O at 1.91–2.22 Å
Li ×2 at 0.0625 0.5000 0.7974; neighbours 6 O at 1.99–2.20 Å
Li ×2 at 0.1922 0.5000 0.4492; neighbours 6 O at 1.95–2.21 Å
Li ×2 at 0.1928 0.0000 0.9325; neighbours 6 O at 2.00–2.22 Å
Li ×2 at 0.3184 0.0000 0.5425; neighbours 6 O at 1.96–2.29 Å
Li ×2 at 0.3153 0.5000 0.0780; neighbours 6 O at 1.88–2.25 Å
Li ×2 at 0.4355 0.5000 0.6724; neighbours 6 O at 1.90–2.22 Å
Li ×2 at 0.4289 0.0000 0.2148; neighbours 6 O at 1.87–2.37 Å
Li ×2 at 0.3729 0.5000 0.3686; neighbours 6 O at 2.01–2.09 Å
Mn ×2 at 0.4974 0.5000 0.0007; neighbours 6 O at 1.86–1.97 Å, 2 Mn at 2.81 Å
Mn ×2 at 0.1263 0.5000 0.1265; neighbours 6 O at 1.85–1.96 Å, 2 Mn at 2.81 Å
Co ×2 at 0.4982 0.0000 0.5010; neighbours 6 O at 1.81–1.99 Å
Co ×2 at 0.1260 0.0000 0.6255; neighbours 6 O at 1.91 Å
Co ×2 at 0.2519 0.0000 0.2511; neighbours 6 O at 1.83–2.04 Å
Co ×2 at 0.2508 0.5000 0.7472; neighbours 6 O at 1.91–1.92 Å
Co ×2 at 0.3741 0.0000 0.8722; neighbours 6 O at 1.88–1.95 Å
O ×2 at 0.0314 0.5000 0.1422; neighbours 3 Mn at 1.93–1.96 Å, 3 Li at 2.22–2.37 Å
O ×2 at 0.0341 0.0000 0.6441; neighbours 3 Co at 1.91–1.94 Å, 3 Li at 1.99–2.08 Å
O ×2 at 0.1530 0.0000 0.2649; neighbours 2 Mn at 1.90 Å, 1 Co at 2.04 Å, 3 Li at 2.10–2.21 Å
O ×2 at 0.1585 0.5000 0.7669; neighbours 3 Co at 1.92 Å, 3 Li at 2.04–2.08 Å
O ×2 at 0.2761 0.5000 0.3878; neighbours 2 Co at 1.88 Å, 4 Li at 1.95–2.03 Å
O ×2 at 0.2829 0.0000 0.8859; neighbours 3 Co at 1.88–1.91 Å, 3 Li at 2.00–2.25 Å
O ×2 at 0.4139 0.0000 0.5327; neighbours 1 Co at 1.81 Å, 5 Li at 1.90–2.09 Å
O ×2 at 0.4073 0.5000 0.0153; neighbours 1 Mn at 1.86 Å, 2 Co at 1.94 Å, 3 Li at 2.11–2.31 Å
O ×2 at 0.0946 0.5000 0.4862; neighbours 3 Co at 1.91–1.99 Å, 3 Li at 2.01–2.10 Å
O ×2 at 0.0919 0.0000 0.9823; neighbours 3 Mn at 1.95–1.97 Å, 3 Li at 2.20–2.22 Å
O ×2 at 0.2181 0.0000 0.6084; neighbours 3 Co at 1.91 Å, 3 Li at 2.02–2.29 Å
O ×2 at 0.2138 0.5000 0.1021; neighbours 1 Mn at 1.85 Å, 2 Co at 1.99 Å, 3 Li at 2.09–2.13 Å
O ×2 at 0.3435 0.5000 0.7346; neighbours 3 Co at 1.90 Å, 3 Li at 2.11–2.25 Å
O ×2 at 0.3362 0.0000 0.2149; neighbours 1 Co at 1.83 Å, 5 Li at 1.87–2.01 Å
O ×2 at 0.4691 0.0000 0.8600; neighbours 2 Mn at 1.91 Å, 1 Co at 1.95 Å, 3 Li at 2.14–2.22 Å
O ×2 at 0.4735 0.5000 0.3623; neighbours 2 Co at 1.90 Å, 4 Li at 1.91–2.05 Å
Volume 258.8 Å³ per formula unit, formation energy -1.842 eV/atom

Li9Co5Mn2O16
Space group C2/m (No. 12), 64 atoms in the conventional cell
Cell: a = 9.552 Å, b = 2.813 Å, c = 19.795 Å, β = 100.04 °
Li ×4 at 0.2470 0.5000 0.9359; neighbours 6 O at 1.99–2.26 Å
Li ×4 at 0.7531 0.0000 0.1966; neighbours 6 O at 2.00–2.14 Å
Li ×4 at 0.7561 0.5000 0.3211; neighbours 6 O at 1.92–2.22 Å
Li ×4 at 0.7642 0.0000 0.4446; neighbours 6 O at 2.00–2.29 Å
Li ×2 at 0.0000 0.5000 0.5000; neighbours 6 O at 2.00–2.08 Å
Mn ×4 at 0.9977 0.0000 0.8713; neighbours 6 O at 1.90–1.93 Å, 2 Mn at 2.81 Å
Co ×2 at 0.5000 0.0000 0.0000; neighbours 6 O at 2.04–2.14 Å
Co ×4 at 0.0028 0.5000 0.2536; neighbours 6 O at 1.87–1.96 Å
Co ×4 at 0.0083 0.0000 0.3791; neighbours 6 O at 1.78–2.01 Å
O ×4 at 0.1081 0.5000 0.8396; neighbours 2 Mn at 1.93 Å, 1 Co at 1.96 Å, 3 Li at 2.12–2.14 Å
O ×4 at 0.1154 0.0000 0.9591; neighbours 1 Mn at 1.90 Å, 3 Li at 1.99–2.26 Å, 2 Co at 2.04 Å
O ×4 at 0.6176 0.0000 0.1022; neighbours 2 Mn at 1.92 Å, 3 Li at 2.08–2.13 Å, 1 Co at 2.14 Å
O ×4 at 0.6120 0.5000 0.2199; neighbours 1 Mn at 1.92 Å, 2 Co at 1.94 Å, 3 Li at 2.06–2.22 Å
O ×4 at 0.1122 0.5000 0.3417; neighbours 3 Co at 1.87–1.94 Å, 3 Li at 2.06–2.29 Å
O ×4 at 0.1236 0.0000 0.4601; neighbours 1 Co at 1.78 Å, 5 Li at 2.00–2.08 Å
O ×4 at 0.1040 0.5000 0.5966; neighbours 2 Co at 1.88 Å, 4 Li at 1.92–2.14 Å
O ×4 at 0.1046 0.0000 0.7163; neighbours 3 Co at 1.90–2.01 Å, 3 Li at 2.00–2.15 Å
Volume 261.8 Å³ per formula unit, formation energy -1.830 eV/atom

Li4Co2MnO7
Space group P1 (No. 1), 28 atoms in the conventional cell
Cell: a = 4.857 Å, b = 6.342 Å, c = 7.490 Å, α = 86.38 °, β = 77.44 °, γ = 82.75 °
Li ×1 at 0.7948 0.4394 0.9225; neighbours 6 O at 1.97–2.15 Å
Li ×1 at 0.9311 0.1377 0.6405; neighbours 6 O at 2.01–2.11 Å
Li ×1 at 0.6420 0.7118 0.2161; neighbours 6 O at 1.97–2.11 Å
Li ×1 at 0.4902 0.9944 0.5061; neighbours 6 O at 1.98–2.15 Å
Li ×1 at 0.3466 0.2944 0.7814; neighbours 6 O at 2.01–2.18 Å
Li ×1 at 0.2184 0.5696 0.0641; neighbours 6 O at 2.05–2.13 Å
Li ×1 at 0.0803 0.8535 0.3692; neighbours 6 O at 2.02–2.19 Å
Li ×1 at 0.1440 0.7126 0.7124; neighbours 6 O at 2.01–2.04 Å
Mn ×1 at 0.0018 0.9958 0.9958; neighbours 6 O at 1.85–1.96 Å
Mn ×1 at 0.7123 0.5752 0.5753; neighbours 6 O at 1.87–1.95 Å
Co ×1 at 0.2850 0.4290 0.4293; neighbours 6 O at 1.90–1.93 Å
Co ×1 at 0.4286 0.1434 0.1433; neighbours 6 O at 1.89–1.93 Å
Co ×1 at 0.5719 0.8560 0.8560; neighbours 6 O at 1.91–1.93 Å
Co ×1 at 0.8564 0.2864 0.2864; neighbours 6 O at 1.91 Å
O ×1 at 0.6801 0.1248 0.9065; neighbours 1 Mn at 1.90 Å, 2 Co at 1.92 Å, 3 Li at 2.10–2.18 Å
O ×1 at 0.8007 0.8445 0.6145; neighbours 1 Mn at 1.87 Å, 1 Co at 1.91 Å, 4 Li at 1.98–2.07 Å
O ×1 at 0.5350 0.4077 0.1922; neighbours 3 Co at 1.89–1.92 Å, 3 Li at 2.09–2.15 Å
O ×1 at 0.4074 0.6939 0.4653; neighbours 1 Mn at 1.90 Å, 1 Co at 1.90 Å, 4 Li at 1.97–2.05 Å
O ×1 at 0.2492 0.9976 0.7698; neighbours 1 Mn at 1.85 Å, 1 Co at 1.92 Å, 4 Li at 2.01–2.08 Å
O ×1 at 0.1046 0.2698 0.0499; neighbours 2 Co at 1.91 Å, 1 Mn at 1.96 Å, 3 Li at 2.06–2.10 Å
O ×1 at 0.9649 0.5546 0.3348; neighbours 2 Co at 1.91 Å, 1 Mn at 1.95 Å, 3 Li at 2.08–2.13 Å
O ×1 at 0.8842 0.7365 0.9656; neighbours 1 Mn at 1.85 Å, 1 Co at 1.93 Å, 4 Li at 1.99–2.07 Å
O ×1 at 0.0273 0.4329 0.6609; neighbours 1 Mn at 1.89 Å, 1 Co at 1.91 Å, 4 Li at 2.01–2.04 Å
O ×1 at 0.7516 0.0199 0.2368; neighbours 2 Co at 1.91 Å, 1 Mn at 1.95 Å, 3 Li at 2.11–2.19 Å
O ×1 at 0.6064 0.3033 0.5225; neighbours 2 Co at 1.91 Å, 1 Mn at 1.95 Å, 3 Li at 2.07–2.12 Å
O ×1 at 0.4858 0.5812 0.8113; neighbours 1 Mn at 1.87 Å, 1 Co at 1.91 Å, 4 Li at 1.97–2.06 Å
O ×1 at 0.3194 0.8742 0.0943; neighbours 1 Mn at 1.91 Å, 2 Co at 1.93 Å, 3 Li at 2.09–2.14 Å
O ×1 at 0.1798 0.1601 0.3772; neighbours 3 Co at 1.90–1.93 Å, 3 Li at 2.07–2.10 Å
Volume 111.6 Å³ per formula unit, formation energy -1.943 eV/atom

Li9Co5Mn2O16
Space group C2/m (No. 12), 64 atoms in the conventional cell
Cell: a = 20.407 Å, b = 2.815 Å, c = 9.549 Å, β = 107.25 °
Li ×4 at 0.5548 0.0000 0.8286; neighbours 6 O at 1.97–2.37 Å
Li ×4 at 0.8116 0.5000 0.5688; neighbours 6 O at 1.99–2.17 Å
Li ×4 at 0.9363 0.0000 0.6991; neighbours 6 O at 1.91–2.29 Å
Li ×4 at 0.8129 0.0000 0.0531; neighbours 6 O at 1.96–2.16 Å
Li ×2 at 0.0000 0.0000 0.0000; neighbours 6 O at 2.04 Å
Mn ×4 at 0.6274 0.5000 0.6305; neighbours 6 O at 1.86–1.94 Å, 2 Mn at 2.82 Å
Co ×4 at 0.7520 0.0000 0.7529; neighbours 6 O at 1.89–1.93 Å
Co ×4 at 0.6226 0.0000 0.1248; neighbours 6 O at 1.82–1.99 Å
Co ×2 at 0.0000 0.5000 0.5000; neighbours 6 O at 2.04–2.12 Å
O ×4 at 0.6601 0.0000 0.7706; neighbours 2 Mn at 1.92 Å, 1 Co at 1.93 Å, 3 Li at 2.14–2.37 Å
O ×4 at 0.5398 0.0000 0.1600; neighbours 1 Co at 1.82 Å, 5 Li at 1.91–2.06 Å
O ×4 at 0.8974 0.5000 0.5095; neighbours 2 Mn at 1.90 Å, 3 Li at 1.99–2.24 Å, 1 Co at 2.12 Å
O ×4 at 0.5408 0.5000 0.6564; neighbours 1 Mn at 1.86 Å, 2 Co at 2.04 Å, 3 Li at 2.12–2.29 Å
O ×4 at 0.9017 0.0000 0.0126; neighbours 2 Co at 1.89 Å, 4 Li at 1.96–2.07 Å
O ×4 at 0.7804 0.0000 0.3888; neighbours 2 Co at 1.93 Å, 1 Mn at 1.94 Å, 3 Li at 2.04–2.17 Å
O ×4 at 0.7822 0.5000 0.8909; neighbours 3 Co at 1.90–1.99 Å, 3 Li at 2.05–2.16 Å
O ×4 at 0.6588 0.5000 0.2673; neighbours 3 Co at 1.89–1.94 Å, 3 Li at 2.06 Å
Volume 262.0 Å³ per formula unit, formation energy -1.842 eV/atom